## Crystal structures (computed, ±1.2 kcal/mol per atom)

### Li4CoCr3O8
Space group P-1 (No. 2), 32 atoms in the conventional cell
Cell: a = 5.024 Å, b = 7.578 Å, c = 7.586 Å, α = 81.82 °, β = 83.85 °, γ = 71.15 °
Li ×1 at 0.0000 0.0000 0.0000
Li ×2 at 0.0031 0.7482 0.7528
Li ×2 at 0.0028 0.8753 0.3742
Li ×2 at 0.0027 0.3765 0.8665
Li ×1 at 0.0000 0.5000 0.5000
Cr ×2 at 0.5000 0.6856 0.9388
Cr ×2 at 0.4998 0.8098 0.5626
Cr ×2 at 0.4994 0.9359 0.1884
Co ×2 at 0.5002 0.4382 0.6857
O ×2 at 0.7290 0.8482 0.9697
O ×2 at 0.2710 0.9018 0.7810
O ×2 at 0.7296 0.9725 0.5940
O ×2 at 0.2759 0.5250 0.8993
O ×2 at 0.7236 0.5945 0.7197
O ×2 at 0.7231 0.7194 0.3449
O ×2 at 0.2812 0.6443 0.5290
O ×2 at 0.7247 0.2288 0.8401
Volume 135.0 Å³ per formula unit, formation energy -829 kcal/mol

---

### RuH23N5S2ClO12
Space group P-1 (No. 2), 88 atoms in the conventional cell
Cell: a = 6.369 Å, b = 8.879 Å, c = 13.688 Å, α = 86.72 °, β = 85.13 °, γ = 89.32 °
H ×2 at 0.9016 0.7994 0.2365
H ×2 at 0.7296 0.7356 0.3276
H ×2 at 0.6638 0.7436 0.2144
H ×2 at 0.0826 0.6129 0.3792
H ×2 at 0.2293 0.4693 0.3381
H ×2 at 0.2391 0.6386 0.2764
H ×2 at 0.8601 0.3877 0.4217
H ×2 at 0.6778 0.5202 0.4100
H ×2 at 0.6400 0.3503 0.3713
H ×2 at 0.1843 0.6515 0.1199
H ×2 at 0.1461 0.4894 0.0718
H ×2 at 0.9729 0.6312 0.0617
H ×2 at 0.9446 0.2069 0.2791
H ×2 at 0.1797 0.2740 0.2425
H ×2 at 0.0035 0.2427 0.1615
H ×2 at 0.6164 0.1854 0.5889
H ×2 at 0.6987 0.7934 0.9624
H ×2 at 0.9420 0.0453 0.0818
H ×2 at 0.7782 0.0508 0.5888
H ×2 at 0.7850 0.0312 0.4116
H ×2 at 0.7187 0.1047 0.0711
H ×2 at 0.5998 0.6929 0.0465
H ×2 at 0.6340 0.0725 0.3313
Ru ×2 at 0.8947 0.4987 0.2392
S ×2 at 0.7431 0.7489 0.5248
S ×2 at 0.6735 0.0683 0.8261
N ×2 at 0.7872 0.7203 0.2565
N ×2 at 0.1422 0.5628 0.3164
N ×2 at 0.7509 0.4315 0.3763
N ×2 at 0.0709 0.5753 0.1076
N ×2 at 0.0249 0.2818 0.2289
Cl ×2 at 0.6174 0.4318 0.1638
O ×2 at 0.5856 0.7180 0.4539
O ×2 at 0.6564 0.7026 0.6252
O ×2 at 0.9321 0.6582 0.4988
O ×2 at 0.7931 0.9100 0.5175
O ×2 at 0.5864 0.0139 0.7328
O ×2 at 0.5993 0.2248 0.8385
O ×2 at 0.5793 0.9621 0.9014
O ×2 at 0.9017 0.0622 0.8166
O ×2 at 0.7184 0.6964 0.9974
O ×2 at 0.7428 0.1469 0.6205
O ×2 at 0.7613 0.1039 0.3576
O ×2 at 0.8653 0.1334 0.0590
Volume 385.0 Å³ per formula unit, formation energy -821 kcal/mol

---

### Ca2FeMoO6
Space group P2_1/c (No. 14), 20 atoms in the conventional cell
Cell: a = 5.373 Å, b = 5.514 Å, c = 9.340 Å, β = 124.97 °
Ca ×4 at 0.7625 0.9493 0.2515
Fe ×2 at 0.0000 0.0000 0.0000
Mo ×2 at 0.5000 0.0000 0.5000
O ×4 at 0.8338 0.7000 0.0428
O ×4 at 0.2579 0.7883 0.9546
O ×4 at 0.6604 0.5234 0.2451
Volume 113.4 Å³ per formula unit, formation energy -593 kcal/mol

---

### MgCo6O7F5
Space group P1 (No. 1), 19 atoms in the conventional cell
Cell: a = 5.006 Å, b = 5.010 Å, c = 8.579 Å, α = 89.61 °, β = 88.38 °, γ = 77.31 °
Mg ×1 at 0.0464 0.4772 0.0004
Co ×1 at 0.9636 0.9952 0.0047
Co ×1 at 0.0309 0.9733 0.6714
Co ×1 at 0.0021 0.0226 0.3465
Co ×1 at 0.5694 0.5969 0.8330
Co ×1 at 0.5152 0.5317 0.1783
Co ×1 at 0.4023 0.4210 0.4985
O ×1 at 0.1743 0.1941 0.5066
O ×1 at 0.3205 0.6898 0.6680
O ×1 at 0.3087 0.7088 0.0091
O ×1 at 0.2867 0.6997 0.3339
O ×1 at 0.6805 0.2927 0.3317
O ×1 at 0.7025 0.3388 0.0076
O ×1 at 0.8363 0.7831 0.8415
F ×1 at 0.1624 0.1978 0.8398
F ×1 at 0.1676 0.2032 0.1614
F ×1 at 0.6911 0.2861 0.6767
F ×1 at 0.8226 0.7631 0.1664
F ×1 at 0.8308 0.8389 0.5102
Volume 209.8 Å³ per formula unit, formation energy -710 kcal/mol

---

### ScRh2Ge
Space group Fm-3m (No. 225), 16 atoms in the conventional cell
Cell: a = 6.167 Å
Sc ×4 at 0.5000 0.5000 0.0000
Ge ×4 at 0.5000 0.5000 0.5000
Rh ×8 at 0.7500 0.7500 0.2500
Volume 58.6 Å³ per formula unit, formation energy -83 kcal/mol
Same arrangement of atoms: KNa2Sb, YbDyPd2, TaRh2Zn, IrPdZn2

---

### CdCoCu3Se4
Space group P-43m (No. 215), 9 atoms in the conventional cell
Cell: a = 5.731 Å
Cd ×1 at 0.0000 0.0000 0.0000
Co ×1 at 0.5000 0.5000 0.5000
Cu ×3 at 0.5000 0.0000 0.5000
Se ×4 at 0.7393 0.7393 0.7393
Volume 188.2 Å³ per formula unit, formation energy -51 kcal/mol
Same arrangement of atoms: ZnCu3YSe4, Cu3PbYSe4, SrCu3NiSe4, CaCu3ScSe4